Relaxed crystal structures (calculated, ±1.5 kcal/mol per atom)

### IrSb2
Space group P2_1/c (No. 14), 12 atoms in the conventional cell
Cell: a = 6.585 Å, b = 6.536 Å, c = 6.680 Å, β = 115.02 °
Sb ×4 at 0.8504 0.8656 0.1218
Sb ×4 at 0.6560 0.3623 0.8205
Ir ×4 at 0.7278 0.5015 0.2086
Volume 65.1 Å³ per formula unit, formation energy -31 kcal/mol

### CrP2O6
Space group C2/c (No. 15), 72 atoms in the conventional cell
Cell: a = 12.692 Å, b = 8.225 Å, c = 9.857 Å, β = 119.43 °
Cr ×4 at 0.0000 0.0531 0.2500
Cr ×4 at 0.7500 0.2500 0.0000
P ×8 at 0.1872 0.4994 0.6944
P ×8 at 0.9879 0.2621 0.5211
O ×8 at 0.2256 0.5708 0.8482
O ×8 at 0.5359 0.7368 0.4109
O ×8 at 0.0772 0.3806 0.6572
O ×8 at 0.2809 0.5881 0.1726
O ×8 at 0.9621 0.1201 0.5900
O ×8 at 0.3682 0.8681 0.4403
Volume 112.0 Å³ per formula unit, formation energy -494 kcal/mol

### Li5V3P8O29
Space group P1 (No. 1), 90 atoms in the conventional cell
Cell: a = 9.542 Å, b = 9.581 Å, c = 13.937 Å, α = 90.77 °, β = 90.43 °, γ = 119.65 °
Li: neighbours 3 to 4 O at 1.78–2.22 Å
V: neighbours 6 O at 1.75–2.05 Å
P: neighbours 4 O at 1.45–1.62 Å
O: neighbours 1 to 2 P at 1.45–1.62 Å, 0 to 2 Li at 1.78–2.22 Å, 0 to 1 V at 1.75–2.05 Å
Volume 553.5 Å³ per formula unit, formation energy -2570 kcal/mol

### LiCa2Sn
Space group Imm2 (No. 44), 8 atoms in the conventional cell
Cell: a = 3.800 Å, b = 9.360 Å, c = 7.075 Å
Li ×2 at 0.5000 0.5000 0.2305
Ca ×4 at 0.0000 0.2002 0.1691
Sn ×2 at 0.0000 0.5000 0.9313
Volume 125.8 Å³ per formula unit, formation energy -26 kcal/mol

### Sr4CaTb2Ru2O12
Space group P1 (No. 1), 21 atoms in the conventional cell
Cell: a = 5.760 Å, b = 6.094 Å, c = 8.394 Å, α = 85.85 °, β = 89.02 °, γ = 89.01 °
Sr ×1 at 0.9700 0.3538 0.1578
Sr ×1 at 0.5005 0.9264 0.2188
Sr ×1 at 0.5119 0.9870 0.7604
Sr ×1 at 0.9804 0.5375 0.7566
Ca ×1 at 0.9907 0.6553 0.3647
Tb ×1 at 0.4855 0.4732 0.9971
Tb ×1 at 0.0026 0.0674 0.5260
Ru ×1 at 0.9981 0.9557 0.0016
Ru ×1 at 0.4998 0.5420 0.5157
O ×1 at 0.2701 0.1659 0.0213
O ×1 at 0.2971 0.8110 0.4747
O ×1 at 0.7384 0.7476 0.9739
O ×1 at 0.7106 0.2961 0.5698
O ×1 at 0.1931 0.6901 0.0781
O ×1 at 0.2106 0.3620 0.4722
O ×1 at 0.7703 0.2166 0.9514
O ×1 at 0.7587 0.7641 0.5582
O ×1 at 0.6167 0.5289 0.2797
O ×1 at 0.9251 0.9894 0.2492
O ×1 at 0.4116 0.5445 0.7499
O ×1 at 0.0748 0.9586 0.7760
Volume 293.8 Å³ per formula unit, formation energy -1256 kcal/mol

### NdVO4
Space group I4_1/amd (No. 141), 24 atoms in the conventional cell, origin choice 2
Cell: a = 7.303 Å, c = 6.409 Å
Nd ×4 at 0.0000 0.7500 0.1250
V ×4 at 0.5000 0.7500 0.8750
O ×16 at 0.5000 0.5698 0.7042
Volume 85.4 Å³ per formula unit, formation energy -440 kcal/mol
Same arrangement of atoms: GdAsO4, TmPO4, TbNbO4, ScAsO4

### C
Space group P1 (No. 1), 28 atoms in the conventional cell
Cell: a = 4.986 Å, b = 7.237 Å, c = 7.715 Å, α = 76.33 °, β = 84.83 °, γ = 89.46 °
C ×1 at 0.3305 0.3141 0.5219
C ×1 at 0.8347 0.6959 0.5213
C ×1 at 0.5151 0.4578 0.4981
C ×1 at 0.0113 0.5538 0.5215
C ×1 at 0.7873 0.3901 0.5542
C ×1 at 0.3028 0.6250 0.4608
C ×1 at 0.7939 0.1909 0.6555
C ×1 at 0.3309 0.8264 0.3792
C ×1 at 0.7717 0.7869 0.8771
C ×1 at 0.3664 0.1872 0.1312
C ×1 at 0.7374 0.5804 0.9593
C ×1 at 0.3711 0.3340 0.9857
C ×1 at 0.5182 0.5105 0.9112
C ×1 at 0.1378 0.4359 0.9420
C ×1 at 0.2863 0.6108 0.8616
C ×1 at 0.8989 0.4105 0.0362
C ×1 at 0.0177 0.8954 0.8194
C ×1 at 0.6057 0.1151 0.2115
C ×1 at 0.0301 0.0808 0.7129
C ×1 at 0.5873 0.9380 0.3323
C ×1 at 0.2989 0.1530 0.6504
C ×1 at 0.8321 0.8656 0.4002
C ×1 at 0.5488 0.0809 0.7139
C ×1 at 0.0910 0.9368 0.3285
C ×1 at 0.5368 0.8899 0.8180
C ×1 at 0.1031 0.1156 0.2031
C ×1 at 0.2734 0.8009 0.8393
C ×1 at 0.8596 0.2177 0.1539
Volume 9.6 Å³ per formula unit, formation energy 15 kcal/mol

### ThAu3
Space group P6_3/mmc (No. 194), 8 atoms in the conventional cell
Cell: a = 6.437 Å, c = 4.689 Å
Th ×2 at 0.3333 0.6667 0.7500
Au ×6 at 0.1528 0.3056 0.2500
Volume 84.1 Å³ per formula unit, formation energy -51 kcal/mol
Same arrangement of atoms: GdAl3